# Crystal structures (computed, ±0.05 eV per atom)

### NdPt2Si2
Space group P4/nmm (No. 129), 10 atoms in the conventional cell, origin choice 2
Cell: a = 4.206 Å, c = 9.800 Å
Nd ×2 at 0.2500 0.2500 0.2556
Si ×2 at 0.2500 0.7500 0.5000
Si ×2 at 0.2500 0.2500 0.8672
Pt ×2 at 0.2500 0.7500 0.0000
Pt ×2 at 0.2500 0.2500 0.6219
Volume 86.7 Å³ per formula unit, formation energy -5.59 eV per formula unit
Same arrangement of atoms: NdPt2Ge2, ThPt2Si2, SmPt2Ge2, LaNi2Sn2

### Nd2Pt3Si3
Space group P-3m1 (No. 164), 8 atoms in the conventional cell
Cell: a = 3.935 Å, c = 12.205 Å
Nd ×2 at 0.0000 0.0000 0.7542
Si ×2 at 0.6667 0.3333 0.4249
Si ×1 at 0.0000 0.0000 0.0000
Pt ×2 at 0.3333 0.6667 0.0771
Pt ×1 at 0.0000 0.0000 0.5000
Volume 163.5 Å³ per formula unit, formation energy -5.60 eV per formula unit
Same arrangement of atoms: Er2Pt3Si3, Ho2Pt3Si3, Pr2Rh3P3

### Nd3Pt23Si11
Space group Fm-3m (No. 225), 296 atoms in the conventional cell
Cell: a = 16.818 Å
Nd ×24 at 0.7500 0.2500 0.5000
Si ×24 at 0.5000 0.0000 0.3287
Si ×32 at 0.1652 0.6652 0.3348
Si ×32 at 0.3935 0.8935 0.1065
Pt ×32 at 0.0828 0.5828 0.4172
Pt ×32 at 0.3082 0.8082 0.1918
Pt ×24 at 0.5000 0.0000 0.1243
Pt ×96 at 0.7521 0.0846 0.4154
Volume 594.6 Å³ per formula unit, formation energy -31.59 eV per formula unit

### NdPt3Si
Space group P4mm (No. 99), 5 atoms in the conventional cell
Cell: a = 4.040 Å, c = 5.446 Å
Nd ×1 at 0.5000 0.5000 0.6964
Si ×1 at 0.0000 0.0000 0.9666
Pt ×2 at 0.5000 0.0000 0.1981
Pt ×1 at 0.0000 0.0000 0.5489
Volume 88.9 Å³ per formula unit, formation energy -5.32 eV per formula unit